## Relaxed crystal structures (computed, ±1.2 kcal/mol per atom)

### Sr2MgTi6N2O11
Space group P1 (No. 1), 22 atoms in the conventional cell
Cell: a = 3.880 Å, b = 7.310 Å, c = 9.831 Å, α = 102.09 °, β = 92.85 °, γ = 100.76 °
Sr ×1 at 0.6181 0.0460 0.5347; neighbours 7 O at 2.40–2.90 Å
Sr ×1 at 0.4732 0.9298 0.1836; neighbours 7 O at 2.51–3.30 Å, 2 N at 2.64–2.87 Å
Mg ×1 at 0.2719 0.0216 0.8558; neighbours 4 O at 1.96–2.22 Å
Ti ×1 at 0.1136 0.2806 0.0858; neighbours 4 O at 1.86–2.02 Å, 1 N at 1.99 Å, 1 Ti at 2.82 Å
Ti ×1 at 0.1914 0.3436 0.4276; neighbours 5 O at 1.80–2.16 Å, 1 N at 1.95 Å
Ti ×1 at 0.2506 0.4579 0.7617; neighbours 6 O at 1.86–2.20 Å
Ti ×1 at 0.7390 0.5203 0.2554; neighbours 3 N at 1.92–2.00 Å, 3 O at 2.03–2.36 Å, 1 Ti at 2.82 Å
Ti ×1 at 0.8196 0.6603 0.5882; neighbours 6 O at 1.82–2.16 Å
Ti ×1 at 0.8439 0.7221 0.9425; neighbours 1 N at 1.79 Å, 4 O at 1.95–2.03 Å
N ×1 at 0.2176 0.4659 0.2692; neighbours 4 Ti at 1.95–2.00 Å
N ×1 at 0.8235 0.6543 0.1075; neighbours 2 Ti at 1.79–1.92 Å, 2 Sr at 2.64–2.87 Å
O ×1 at 0.0784 0.0957 0.3387; neighbours 1 Ti at 1.80 Å, 4 Sr at 2.51–2.90 Å
O ×1 at 0.1906 0.2417 0.6166; neighbours 2 Ti at 1.86–2.14 Å, 2 Sr at 2.40–2.45 Å
O ×1 at 0.1911 0.2986 0.9033; neighbours 2 Ti at 1.86–1.99 Å, 1 Mg at 2.07 Å
O ×1 at 0.6159 0.2559 0.1269; neighbours 3 Ti at 1.98–2.03 Å, 1 Sr at 2.53 Å
O ×1 at 0.7056 0.3808 0.4514; neighbours 4 Ti at 1.96–2.36 Å, 1 Sr at 2.71 Å
O ×1 at 0.7750 0.5247 0.7637; neighbours 4 Ti at 2.00–2.16 Å
O ×1 at 0.2918 0.6031 0.5895; neighbours 4 Ti at 1.95–2.18 Å
O ×1 at 0.3538 0.7461 0.8984; neighbours 3 Ti at 1.98–2.20 Å, 1 Mg at 2.22 Å, 1 Sr at 2.82 Å
O ×1 at 0.8071 0.7433 0.4252; neighbours 2 Ti at 1.83–2.04 Å, 2 Sr at 2.51–3.30 Å
O ×1 at 0.8927 0.8931 0.7090; neighbours 1 Ti at 1.82 Å, 1 Mg at 1.96 Å, 1 Sr at 2.53 Å
O ×1 at 0.9933 0.9960 0.0198; neighbours 2 Ti at 1.95–2.00 Å, 1 Mg at 2.01 Å, 2 Sr at 2.58–2.68 Å
Volume 266.7 Å³ per formula unit, formation energy -1447 kcal/mol

### TiMnAl
Space group Amm2 (No. 38), 24 atoms in the conventional cell
Cell: a = 8.162 Å, b = 4.969 Å, c = 8.558 Å
Ti ×4 at 0.3050 0.0000 0.3351; neighbours 5 Mn at 2.82–2.95 Å, 7 Al at 2.87–2.98 Å, 4 Ti at 3.04–3.18 Å
Ti ×4 at 0.1777 0.0000 0.6710; neighbours 5 Al at 2.80–2.98 Å, 7 Mn at 2.85–2.98 Å, 4 Ti at 2.90–3.06 Å
Mn ×2 at 0.5000 0.0000 0.8342; neighbours 6 Al at 2.42–2.53 Å, 6 Ti at 2.95–2.98 Å
Mn ×4 at 0.0000 0.7694 0.4107; neighbours 4 Mn at 2.29–2.68 Å, 2 Al at 2.48 Å, 6 Ti at 2.82–2.89 Å
Mn ×2 at 0.0000 0.0000 0.1687; neighbours 4 Mn at 2.37–2.58 Å, 2 Al at 2.48 Å, 6 Ti at 2.87 Å
Al ×4 at 0.2415 0.0000 0.9923; neighbours 4 Mn at 2.48–2.51 Å, 2 Al at 2.60 Å, 6 Ti at 2.80–2.98 Å
Al ×4 at 0.5000 0.2446 0.5895; neighbours 2 Mn at 2.42–2.53 Å, 4 Al at 2.43–2.60 Å, 6 Ti at 2.93–2.98 Å
Volume 43.4 Å³ per formula unit, formation energy -21 kcal/mol

### OsGa3
Space group P4_2/mnm (No. 136), 16 atoms in the conventional cell
Cell: a = 6.482 Å, c = 6.736 Å
Ga ×8 at 0.6546 0.3454 0.7353; neighbours 3 Os at 2.46–2.58 Å, 5 Ga at 2.83–3.03 Å
Ga ×4 at 0.0000 0.5000 0.0000; neighbours 2 Os at 2.44 Å, 8 Ga at 2.92–3.03 Å
Os ×4 at 0.8399 0.1601 0.0000; neighbours 8 Ga at 2.44–2.58 Å, 1 Os at 2.94 Å
Volume 70.7 Å³ per formula unit, formation energy -27 kcal/mol
Same arrangement of atoms: CoGa3

### Cs2V3O8
Space group P4bm (No. 100), 26 atoms in the conventional cell
Cell: a = 8.928 Å, c = 5.932 Å
Cs ×4 at 0.8294 0.6706 0.4585; neighbours 10 O at 2.94–3.65 Å
V ×4 at 0.8669 0.3669 0.9849; neighbours 4 O at 1.63–1.81 Å
V ×2 at 0.0000 0.0000 0.9879; neighbours 5 O at 1.61–1.97 Å
O ×2 at 0.0000 0.0000 0.7173; neighbours 1 V at 1.61 Å, 4 Cs at 3.65 Å
O ×4 at 0.8717 0.3717 0.7097; neighbours 1 V at 1.63 Å, 3 Cs at 2.94–3.08 Å
O ×8 at 0.9163 0.1935 0.0856; neighbours 2 V at 1.72–1.97 Å, 2 Cs at 3.12–3.39 Å
O ×2 at 0.0000 0.5000 0.0965; neighbours 2 V at 1.81 Å, 2 Cs at 3.04 Å
Volume 236.4 Å³ per formula unit, formation energy -748 kcal/mol

### Cs3KRe6C6N6S8
Space group Ia-3 (No. 206), 240 atoms in the conventional cell
Cell: a = 17.637 Å
Cs ×24 at 0.7500 0.3056 0.5000; neighbours 4 N at 3.09–3.61 Å, 4 S at 3.50–3.76 Å
K ×8 at 0.2500 0.7500 0.2500; neighbours 6 N at 2.84 Å
Re ×48 at 0.0742 0.5346 0.5646; neighbours 1 C at 2.11 Å, 4 S at 2.39–2.41 Å, 4 Re at 2.60 Å
C ×48 at 0.8600 0.1538 0.4171; neighbours 1 N at 1.17 Å, 1 Re at 2.11 Å
S ×16 at 0.5964 0.5964 0.5964; neighbours 3 Re at 2.41 Å
S ×48 at 0.5221 0.5408 0.3401; neighbours 3 Re at 2.39–2.41 Å, 2 Cs at 3.50–3.76 Å
N ×48 at 0.8193 0.1942 0.3840; neighbours 1 C at 1.17 Å, 1 K at 2.84 Å, 2 Cs at 3.09–3.61 Å
Volume 685.8 Å³ per formula unit, formation energy -342 kcal/mol

### Li2Mn15O32
Space group P1 (No. 1), 49 atoms in the conventional cell
Cell: a = 5.640 Å, b = 5.641 Å, c = 18.481 Å, α = 92.92 °, β = 95.57 °, γ = 119.79 °
Li ×1 at 0.9018 0.6481 0.5375; neighbours 4 O at 1.89–1.94 Å
Li ×1 at 0.2026 0.2858 0.4744; neighbours 4 O at 1.87–1.93 Å
Mn ×1 at 0.9411 0.1841 0.6316; neighbours 6 O at 1.83–1.99 Å, 2 Mn at 2.73–2.75 Å
Mn ×1 at 0.4581 0.7012 0.6311; neighbours 6 O at 1.82–1.99 Å, 2 Mn at 2.73–2.75 Å
Mn ×1 at 0.5481 0.8024 0.8636; neighbours 6 O at 1.80–1.97 Å, 2 Mn at 2.75–2.81 Å
Mn ×1 at 0.4554 0.1878 0.6327; neighbours 6 O at 1.84–1.95 Å, 2 Mn at 2.75 Å
Mn ×1 at 0.0628 0.3171 0.8636; neighbours 6 O at 1.80–1.97 Å, 2 Mn at 2.75–2.81 Å
Mn ×1 at 0.3376 0.2775 0.1220; neighbours 6 O at 1.90 Å, 1 Mn at 2.82 Å
Mn ×1 at 0.9389 0.0529 0.9948; neighbours 6 O at 1.89–1.90 Å, 1 Mn at 2.81 Å
Mn ×1 at 0.0090 0.7339 0.7362; neighbours 6 O at 1.82–2.20 Å, 1 Mn at 2.60 Å
Mn ×1 at 0.0634 0.8158 0.8780; neighbours 6 O at 1.86–1.93 Å, 4 Mn at 2.60–2.81 Å
Mn ×1 at 0.8369 0.7769 0.1219; neighbours 6 O at 1.90 Å, 1 Mn at 2.82 Å
Mn ×1 at 0.1436 0.7231 0.3748; neighbours 6 O at 1.83–1.93 Å, 2 Mn at 2.77 Å
Mn ×1 at 0.8369 0.2770 0.1214; neighbours 6 O at 1.90 Å, 2 Mn at 2.82 Å
Mn ×1 at 0.7391 0.4998 0.2491; neighbours 6 O at 1.88–1.92 Å
Mn ×1 at 0.6371 0.2138 0.3803; neighbours 6 O at 1.75–1.97 Å, 2 Mn at 2.76 Å
Mn ×1 at 0.6372 0.7233 0.3748; neighbours 6 O at 1.83–1.93 Å, 2 Mn at 2.76–2.78 Å
O ×1 at 0.7447 0.3119 0.5791; neighbours 2 Mn at 1.83 Å, 1 Li at 1.89 Å
O ×1 at 0.6475 0.0474 0.6869; neighbours 3 Mn at 1.88 Å
O ×1 at 0.7445 0.8471 0.5778; neighbours 2 Mn at 1.82 Å, 1 Li at 1.91 Å
O ×1 at 0.2789 0.8470 0.5792; neighbours 2 Mn at 1.83 Å, 1 Li at 1.90 Å
O ×1 at 0.3293 0.9266 0.8123; neighbours 3 Mn at 1.90–1.96 Å
O ×1 at 0.6476 0.5501 0.6885; neighbours 3 Mn at 1.86–1.95 Å
O ×1 at 0.2591 0.6627 0.9223; neighbours 3 Mn at 1.86–1.90 Å
O ×1 at 0.3581 0.4607 0.8152; neighbours 2 Mn at 1.80 Å
O ×1 at 0.2562 0.3357 0.5801; neighbours 3 Mn at 1.92 Å, 1 Li at 1.93 Å
O ×1 at 0.1509 0.5489 0.6910; neighbours 3 Mn at 1.82–1.99 Å
O ×1 at 0.8893 0.4866 0.8123; neighbours 3 Mn at 1.90–1.96 Å
O ×1 at 0.1473 0.0497 0.6887; neighbours 3 Mn at 1.86–1.95 Å
O ×1 at 0.1197 0.3814 0.0609; neighbours 3 Mn at 1.90 Å
O ×1 at 0.2138 0.1632 0.9317; neighbours 3 Mn at 1.88–1.92 Å
O ×1 at 0.0320 0.1336 0.1750; neighbours 3 Mn at 1.90 Å
O ×1 at 0.1232 0.9342 0.0627; neighbours 3 Mn at 1.90 Å
O ×1 at 0.8739 0.9418 0.8122; neighbours 4 Mn at 1.93–2.20 Å
O ×1 at 0.7641 0.1566 0.9211; neighbours 3 Mn at 1.89–1.93 Å
O ×1 at 0.6740 0.9358 0.0609; neighbours 3 Mn at 1.90 Å
O ×1 at 0.7677 0.7171 0.9317; neighbours 3 Mn at 1.88–1.92 Å
O ×1 at 0.9220 0.8256 0.3139; neighbours 3 Mn at 1.88–1.92 Å
O ×1 at 0.0013 0.6184 0.1814; neighbours 3 Mn at 1.90–1.91 Å
O ×1 at 0.8395 0.5852 0.4313; neighbours 3 Mn at 1.93–1.95 Å, 1 Li at 1.94 Å
O ×1 at 0.6417 0.4210 0.0683; neighbours 3 Mn at 1.90 Å
O ×1 at 0.9217 0.3825 0.3158; neighbours 3 Mn at 1.88–1.97 Å
O ×1 at 0.5520 0.6195 0.1814; neighbours 3 Mn at 1.90–1.92 Å
O ×1 at 0.4818 0.3831 0.3157; neighbours 3 Mn at 1.88–1.96 Å
O ×1 at 0.5537 0.1712 0.1816; neighbours 3 Mn at 1.90–1.92 Å
O ×1 at 0.8275 0.0845 0.4258; neighbours 2 Mn at 1.75–1.90 Å, 1 Li at 1.93 Å
O ×1 at 0.4467 0.8701 0.3217; neighbours 3 Mn at 1.89 Å
O ×1 at 0.3471 0.0851 0.4257; neighbours 2 Mn at 1.75–1.91 Å, 1 Li at 1.93 Å
O ×1 at 0.3499 0.6075 0.4284; neighbours 2 Mn at 1.83 Å, 1 Li at 1.87 Å
Volume 504.6 Å³ per formula unit, formation energy -1952 kcal/mol

### TlCr4BiO14
Space group P2_1/c (No. 14), 80 atoms in the conventional cell
Cell: a = 8.539 Å, b = 17.011 Å, c = 8.226 Å, β = 92.03 °
Tl ×4 at 0.0034 0.3752 0.7415; neighbours 8 O at 2.79–3.09 Å
Cr ×4 at 0.2200 0.9479 0.1300; neighbours 4 O at 1.60–1.76 Å
Cr ×4 at 0.2826 0.6838 0.9162; neighbours 4 O at 1.59–1.74 Å
Cr ×4 at 0.7052 0.5583 0.9125; neighbours 4 O at 1.59–1.76 Å
Cr ×4 at 0.2616 0.2967 0.3304; neighbours 4 O at 1.59–1.76 Å
Bi ×4 at 0.5075 0.3760 0.7095; neighbours 8 O at 2.30–2.56 Å
O ×4 at 0.1160 0.2945 0.4463; neighbours 1 Cr at 1.59 Å, 1 Tl at 2.98 Å
O ×4 at 0.7409 0.1020 0.0345; neighbours 1 Cr at 1.64 Å, 1 Bi at 2.53 Å, 1 Tl at 2.79 Å
O ×4 at 0.2910 0.4625 0.6268; neighbours 1 Cr at 1.64 Å, 1 Bi at 2.44 Å, 1 Tl at 3.05 Å
O ×4 at 0.2871 0.8395 0.6142; neighbours 1 Cr at 1.68 Å, 1 Bi at 2.32 Å, 1 Tl at 2.85 Å
O ×4 at 0.7003 0.7050 0.2308; neighbours 1 Cr at 1.67 Å, 1 Bi at 2.31 Å, 1 Tl at 2.88 Å
O ×4 at 0.8413 0.9886 0.5079; neighbours 1 Cr at 1.59 Å, 1 Tl at 3.09 Å
O ×4 at 0.8819 0.2223 0.6316; neighbours 1 Cr at 1.59 Å, 1 Tl at 2.93 Å
O ×4 at 0.2074 0.1446 0.6611; neighbours 2 Cr at 1.76 Å
O ×4 at 0.3694 0.4950 0.2350; neighbours 1 Cr at 1.63 Å, 1 Bi at 2.47 Å
O ×4 at 0.4114 0.3362 0.4232; neighbours 1 Cr at 1.61 Å, 1 Bi at 2.56 Å
O ×4 at 0.3097 0.9003 0.2989; neighbours 2 Cr at 1.74–1.76 Å
O ×4 at 0.5685 0.5842 0.0386; neighbours 1 Cr at 1.65 Å, 1 Bi at 2.30 Å
O ×4 at 0.9655 0.0476 0.8536; neighbours 1 Cr at 1.60 Å, 1 Tl at 3.05 Å
O ×4 at 0.4227 0.7443 0.8748; neighbours 1 Cr at 1.62 Å, 1 Bi at 2.43 Å
Volume 298.5 Å³ per formula unit, formation energy -698 kcal/mol

### C3N4
Space group P6_3/m (No. 176), 14 atoms in the conventional cell
Cell: a = 6.396 Å, c = 2.408 Å
C ×6 at 0.7729 0.5946 0.7500; neighbours 4 N at 1.45 Å
N ×6 at 0.0332 0.7031 0.7500; neighbours 3 C at 1.45 Å
N ×2 at 0.6667 0.3333 0.7500; neighbours 3 C at 1.46 Å
Volume 42.6 Å³ per formula unit, formation energy 91 kcal/mol
Same arrangement of atoms: Ge3N4